Relaxed crystal structures (computed, ±1.2 kcal/mol per atom)

Na4In2Hf2Si3S3O24
Space group P1 (No. 1), 114 atoms in the conventional cell
Cell: a = 8.871 Å, b = 8.877 Å, c = 22.862 Å, α = 89.71 °, β = 89.51 °, γ = 60.18 °
Na: neighbours 6 to 8 O at 2.27–3.04 Å
Hf: neighbours 6 O at 1.91–2.35 Å
In: neighbours 6 O at 1.99–2.46 Å
Si: neighbours 4 O at 1.58–1.66 Å
S: neighbours 4 O at 1.44–1.49 Å
O: neighbours 0 to 1 Si at 1.58–1.66 Å, 0 to 1 In at 1.99–2.46 Å, 0 to 3 Na at 2.27–3.04 Å, 0 to 1 S at 1.44–1.49 Å, 0 to 1 Hf at 1.91–2.35 Å
Volume 520.7 Å³ per formula unit, formation energy -2158 kcal/mol

Mn12O7F17
Space group P1 (No. 1), 36 atoms in the conventional cell
Cell: a = 4.681 Å, b = 5.617 Å, c = 15.621 Å, α = 90.15 °, β = 91.00 °, γ = 93.87 °
Mn ×1 at 0.9916 0.1389 0.5836; neighbours 2 O at 1.88–1.97 Å, 4 F at 2.00–2.06 Å
Mn ×1 at 0.9681 0.8181 0.7641; neighbours 5 F at 2.04–2.30 Å, 1 O at 2.07 Å
Mn ×1 at 0.9999 0.1574 0.9228; neighbours 3 O at 1.87–1.91 Å, 3 F at 1.98–2.31 Å
Mn ×1 at 0.9836 0.1552 0.2431; neighbours 1 O at 1.80 Å, 5 F at 1.91–2.16 Å
Mn ×1 at 0.9478 0.8353 0.4212; neighbours 2 O at 1.75–1.96 Å, 4 F at 1.98–2.19 Å
Mn ×1 at 0.0126 0.8651 0.0848; neighbours 2 O at 1.84–1.91 Å, 4 F at 1.94–2.16 Å
Mn ×1 at 0.4955 0.3394 0.4114; neighbours 1 O at 2.00 Å, 5 F at 2.06–2.20 Å
Mn ×1 at 0.5213 0.3169 0.0722; neighbours 4 F at 2.04–2.48 Å, 2 O at 2.07 Å
Mn ×1 at 0.4770 0.3196 0.7412; neighbours 5 F at 2.02–2.19 Å, 1 O at 2.10 Å
Mn ×1 at 0.5136 0.6493 0.9174; neighbours 2 O at 1.87 Å, 4 F at 1.98–2.14 Å
Mn ×1 at 0.4788 0.6423 0.5798; neighbours 2 O at 1.91–1.95 Å, 4 F at 1.93–2.19 Å
Mn ×1 at 0.5107 0.6903 0.2514; neighbours 2 O at 2.06 Å, 4 F at 2.14–2.22 Å
O ×1 at 0.8486 0.1162 0.0323; neighbours 3 Mn at 1.84–2.07 Å
O ×1 at 0.7651 0.8944 0.8764; neighbours 3 Mn at 1.87–2.07 Å
O ×1 at 0.7549 0.8747 0.5299; neighbours 3 Mn at 1.95–1.97 Å
O ×1 at 0.7970 0.9136 0.1853; neighbours 3 Mn at 1.80–2.06 Å
O ×1 at 0.7172 0.6271 0.3657; neighbours 3 Mn at 1.75–2.06 Å
O ×1 at 0.2934 0.3878 0.9614; neighbours 3 Mn at 1.88–2.07 Å
O ×1 at 0.2517 0.3815 0.6268; neighbours 3 Mn at 1.88–2.10 Å
F ×1 at 0.7783 0.1025 0.6949; neighbours 3 Mn at 2.02–2.16 Å
F ×1 at 0.7493 0.1129 0.3476; neighbours 3 Mn at 1.99–2.19 Å
F ×1 at 0.7600 0.4059 0.8494; neighbours 3 Mn at 2.14–2.17 Å
F ×1 at 0.7161 0.6099 0.6821; neighbours 3 Mn at 1.95–2.14 Å
F ×1 at 0.7330 0.3637 0.5275; neighbours 3 Mn at 2.00–2.19 Å
F ×1 at 0.7359 0.4038 0.1934; neighbours 3 Mn at 2.02–2.19 Å
F ×1 at 0.7535 0.6143 0.0219; neighbours 3 Mn at 1.98–2.09 Å
F ×1 at 0.3041 0.6239 0.8057; neighbours 3 Mn at 1.99–2.19 Å
F ×1 at 0.2554 0.6111 0.4750; neighbours 3 Mn at 1.93–2.20 Å
F ×1 at 0.2544 0.6360 0.1373; neighbours 3 Mn at 1.94–2.48 Å
F ×1 at 0.2319 0.3883 0.3008; neighbours 3 Mn at 1.91–2.22 Å
F ×1 at 0.2157 0.1140 0.8167; neighbours 3 Mn at 1.98–2.12 Å
F ×1 at 0.2011 0.0998 0.4697; neighbours 3 Mn at 1.98–2.08 Å
F ×1 at 0.2300 0.8924 0.6430; neighbours 3 Mn at 2.05–2.30 Å
F ×1 at 0.2745 0.8802 0.9882; neighbours 3 Mn at 1.96–2.31 Å
F ×1 at 0.2792 0.1234 0.1585; neighbours 3 Mn at 1.95–2.16 Å
F ×1 at 0.1993 0.8945 0.3175; neighbours 3 Mn at 2.03–2.19 Å
Volume 409.7 Å³ per formula unit, formation energy -2121 kcal/mol

LiY5Mo2O12
Space group Cm (No. 8), 40 atoms in the conventional cell
Cell: a = 12.301 Å, b = 5.664 Å, c = 7.526 Å, β = 107.56 °
Li ×2 at 0.1617 0.5000 0.8675; neighbours 5 O at 1.87–2.45 Å
Y ×2 at 0.4985 0.0000 0.4945; neighbours 6 O at 2.18–2.32 Å
Y ×2 at 0.1880 0.0000 0.8276; neighbours 7 O at 2.26–2.41 Å
Y ×2 at 0.3242 0.5000 0.1891; neighbours 7 O at 2.22–2.52 Å
Y ×2 at 0.3128 0.5000 0.6402; neighbours 7 O at 2.28–2.40 Å
Y ×2 at 0.1928 0.0000 0.3597; neighbours 7 O at 2.27–2.57 Å
Mo ×4 at 0.4987 0.7868 0.9995; neighbours 6 O at 1.95–2.13 Å, 1 Mo at 2.41 Å
O ×2 at 0.0008 0.0000 0.8187; neighbours 2 Mo at 2.12 Å, 2 Y at 2.28 Å
O ×2 at 0.0052 0.0000 0.1865; neighbours 2 Mo at 2.13 Å, 2 Y at 2.23–2.28 Å
O ×2 at 0.4978 0.0000 0.2047; neighbours 2 Mo at 1.96 Å, 1 Y at 2.18 Å
O ×2 at 0.0022 0.5000 0.7873; neighbours 1 Li at 1.87 Å, 2 Mo at 2.01 Å, 1 Y at 2.19 Å
O ×4 at 0.3445 0.7504 0.4241; neighbours 4 Y at 2.22–2.29 Å
O ×4 at 0.1562 0.2532 0.5810; neighbours 4 Y at 2.28–2.34 Å
O ×4 at 0.1671 0.7421 0.0695; neighbours 1 Mo at 1.98 Å, 1 Li at 2.03 Å, 3 Y at 2.32–2.57 Å
O ×4 at 0.3338 0.2604 0.9121; neighbours 1 Mo at 1.95 Å, 3 Y at 2.26–2.52 Å, 1 Li at 2.45 Å
Volume 249.9 Å³ per formula unit, formation energy -1507 kcal/mol

Rb4H3Te2S8O12
Space group P2_1/c (No. 14), 116 atoms in the conventional cell
Cell: a = 9.000 Å, b = 12.414 Å, c = 22.641 Å, β = 113.38 °
Rb ×4 at 0.9800 0.0569 0.7314; neighbours 7 O at 2.87–3.63 Å, 1 H at 3.05 Å, 3 S at 3.54–3.84 Å
Rb ×4 at 0.5165 0.4430 0.2682; neighbours 7 O at 2.87–3.64 Å, 1 H at 3.04 Å, 3 S at 3.54–3.84 Å
Rb ×4 at 0.0180 0.3408 0.6041; neighbours 8 O at 2.76–3.61 Å
Rb ×4 at 0.8088 0.1601 0.3961; neighbours 8 O at 2.76–3.63 Å
Te ×4 at 0.4148 0.3579 0.9361; neighbours 2 S at 2.38 Å
Te ×4 at 0.5438 0.1418 0.0641; neighbours 2 S at 2.38 Å
H ×4 at 0.1668 0.2493 0.5000
H ×4 at 0.1335 0.0603 0.8779; neighbours 1 Rb at 3.05 Å
H ×4 at 0.3755 0.4387 0.1219; neighbours 1 Rb at 3.04 Å
S ×4 at 0.8617 0.0454 0.5517; neighbours 3 O at 1.44 Å, 1 S at 2.14 Å
S ×4 at 0.7582 0.4546 0.4482; neighbours 3 O at 1.44 Å, 1 S at 2.14 Å
S ×4 at 0.7641 0.3025 0.7298; neighbours 3 O at 1.45 Å, 1 S at 2.12 Å
S ×4 at 0.3042 0.1976 0.2703; neighbours 3 O at 1.45 Å, 1 S at 2.11 Å
S ×4 at 0.2097 0.2855 0.8416; neighbours 1 S at 2.11 Å, 1 Te at 2.38 Å, 2 Rb at 3.80–3.84 Å
S ×4 at 0.5268 0.2143 0.1584; neighbours 1 S at 2.12 Å, 1 Te at 2.38 Å, 2 Rb at 3.80–3.84 Å
S ×4 at 0.6581 0.0432 0.5780; neighbours 1 S at 2.14 Å, 1 Te at 2.38 Å, 1 Rb at 3.54 Å
S ×4 at 0.5020 0.4568 0.4219; neighbours 1 S at 2.14 Å, 1 Te at 2.38 Å, 1 Rb at 3.54 Å
O ×4 at 0.2300 0.2123 0.7276; neighbours 1 S at 1.46 Å, 3 Rb at 2.99–3.13 Å
O ×4 at 0.7746 0.2876 0.2725; neighbours 1 S at 1.46 Å, 3 Rb at 2.99–3.12 Å
O ×4 at 0.7669 0.4071 0.7593; neighbours 1 S at 1.46 Å, 3 Rb at 2.88–3.08 Å
O ×4 at 0.2484 0.0929 0.2409; neighbours 1 S at 1.46 Å, 3 Rb at 2.89–3.08 Å
O ×4 at 0.9949 0.0100 0.6096; neighbours 1 S at 1.45 Å, 2 Rb at 2.79–2.87 Å
O ×4 at 0.7756 0.4875 0.3898; neighbours 1 S at 1.45 Å, 2 Rb at 2.79–2.87 Å
O ×4 at 0.8756 0.2945 0.6982; neighbours 1 S at 1.45 Å, 3 Rb at 2.95–3.63 Å
O ×4 at 0.4789 0.2059 0.3019; neighbours 1 S at 1.45 Å, 3 Rb at 2.94–3.64 Å
O ×4 at 0.1699 0.0259 0.9975; neighbours 1 S at 1.44 Å, 2 Rb at 3.22–3.61 Å
O ×4 at 0.1747 0.4747 0.0027; neighbours 1 S at 1.44 Å, 2 Rb at 3.21–3.63 Å
O ×4 at 0.8659 0.1588 0.5376; neighbours 1 S at 1.45 Å, 2 Rb at 2.76–3.04 Å
O ×4 at 0.7907 0.3415 0.4637; neighbours 1 S at 1.45 Å, 2 Rb at 2.76–3.02 Å
Volume 580.4 Å³ per formula unit, formation energy -670 kcal/mol

Ba2Ca2Cu3HgO8
Space group P4/mmm (No. 123), 16 atoms in the conventional cell
Cell: a = 3.850 Å, c = 15.895 Å
Ba ×2 at 0.5000 0.5000 0.8160; neighbours 8 O at 2.70–2.89 Å
Ca ×2 at 0.5000 0.5000 0.5994; neighbours 8 O at 2.47–2.49 Å
Cu ×2 at 0.0000 0.0000 0.6950; neighbours 4 O at 1.93 Å
Cu ×1 at 0.0000 0.0000 0.5000; neighbours 4 O at 1.92 Å
Hg ×1 at 0.0000 0.0000 0.0000; neighbours 2 O at 1.96 Å
O ×2 at 0.5000 0.0000 0.5000; neighbours 2 Cu at 1.92 Å, 4 Ca at 2.49 Å
O ×2 at 0.0000 0.0000 0.8764; neighbours 1 Hg at 1.96 Å, 4 Ba at 2.89 Å
O ×4 at 0.5000 0.0000 0.3029; neighbours 2 Cu at 1.93 Å, 2 Ca at 2.47 Å, 2 Ba at 2.70 Å
Volume 235.6 Å³ per formula unit, formation energy -724 kcal/mol

Na7Sc3TaSi3P3O24
Space group P1 (No. 1), 123 atoms in the conventional cell
Cell: a = 8.982 Å, b = 8.992 Å, c = 21.838 Å, α = 90.04 °, β = 90.26 °, γ = 119.95 °
Na: neighbours 6 to 8 O at 2.31–3.04 Å
Sc: neighbours 6 O at 1.97–2.28 Å
Ta: neighbours 6 O at 1.87–2.12 Å
Si: neighbours 4 O at 1.59–1.71 Å
P: neighbours 4 O at 1.50–1.58 Å
O: neighbours 0 to 1 P at 1.50–1.58 Å, 0 to 1 Sc at 1.97–2.28 Å, 0 to 3 Na at 2.31–3.04 Å, 0 to 1 Si at 1.59–1.71 Å, 0 to 1 Ta at 1.87–2.12 Å
Volume 509.4 Å³ per formula unit, formation energy -2826 kcal/mol